# Relaxed crystal structures (computed, ±5 kJ/mol per atom)

### Pb3Os3N5
Space group P-1 (No. 2), 22 atoms in the conventional cell
Cell: a = 6.194 Å, b = 7.329 Å, c = 8.275 Å, α = 78.38 °, β = 81.85 °, γ = 81.54 °
Os ×2 at 0.1036 0.6937 0.9615; neighbours 4 N at 1.88–2.06 Å
Os ×2 at 0.3414 0.0479 0.6078; neighbours 4 N at 1.93–2.06 Å, 2 Os at 2.58–2.64 Å
Os ×2 at 0.9130 0.0790 0.6957; neighbours 4 N at 1.80–1.97 Å, 1 Os at 2.64 Å
Pb ×2 at 0.2158 0.5198 0.6000; neighbours 3 N at 2.26–2.56 Å
Pb ×2 at 0.3483 0.1759 0.9195; neighbours 3 N at 3.00–3.02 Å
Pb ×2 at 0.3845 0.4017 0.1873; neighbours 1 N at 2.45 Å
N ×2 at 0.1519 0.8806 0.7628; neighbours 3 Os at 1.94–1.97 Å
N ×2 at 0.0825 0.2444 0.5383; neighbours 2 Os at 1.90–2.06 Å, 2 Pb at 2.46–2.56 Å
N ×2 at 0.0064 0.5105 0.8478; neighbours 2 Os at 1.99–2.06 Å, 3 Pb at 2.26–3.02 Å
N ×2 at 0.6530 0.0514 0.6078; neighbours 3 Os at 1.91–2.05 Å
N ×2 at 0.8373 0.1683 0.8854; neighbours 2 Os at 1.80–1.88 Å, 2 Pb at 3.00 Å
Volume 180.7 Å³ per formula unit, formation energy 818 kJ/mol

### Sr3Os2N4
Space group Pnna (No. 52), 36 atoms in the conventional cell
Cell: a = 6.294 Å, b = 10.157 Å, c = 9.049 Å
Sr ×8 at 0.1269 0.1543 0.9213; neighbours 5 N at 2.51–2.86 Å
Sr ×4 at 0.2500 0.5000 0.9088; neighbours 6 N at 2.57–2.88 Å
Os ×4 at 0.2500 0.5000 0.2467; neighbours 4 N at 2.00–2.04 Å, 2 Os at 2.56 Å
Os ×4 at 0.1931 0.2500 0.2500; neighbours 4 N at 2.02–2.09 Å, 2 Os at 2.56 Å
N ×8 at 0.4263 0.3574 0.1549; neighbours 2 Os at 2.00–2.02 Å, 4 Sr at 2.51–2.88 Å
N ×8 at 0.9824 0.4004 0.3092; neighbours 2 Os at 2.04–2.09 Å, 4 Sr at 2.52–2.86 Å
Volume 144.6 Å³ per formula unit, formation energy -195 kJ/mol